## Relaxed crystal structures (calculated, ±5 kJ/mol per atom)

### Yb2RhAu
Space group Fm-3m (No. 225), 16 atoms in the conventional cell
Cell: a = 6.869 Å
Yb ×8 at 0.2500 0.7500 0.7500
Rh ×4 at 0.0000 0.5000 0.5000
Au ×4 at 0.0000 0.0000 0.5000
Volume 81.0 Å³ per formula unit, formation energy -226 kJ/mol

### H20Sb2Cl12O9
Space group C2/c (No. 15), 172 atoms in the conventional cell
Cell: a = 20.002 Å, b = 11.926 Å, c = 12.232 Å, β = 125.29 °
Sb ×8 at 0.1054 0.2475 0.5671
H ×8 at 0.3335 0.8214 0.1870
H ×8 at 0.4072 0.8963 0.2807
H ×8 at 0.3026 0.9877 0.1107
H ×8 at 0.2184 0.0719 0.0052
H ×8 at 0.3077 0.0776 0.0124
H ×8 at 0.1474 0.1965 0.9968
H ×8 at 0.0970 0.1002 0.8909
H ×8 at 0.1564 0.3620 0.1159
H ×8 at 0.0835 0.3559 0.9675
H ×8 at 0.0133 0.9901 0.7028
Cl ×8 at 0.0608 0.3239 0.6956
Cl ×8 at 0.2303 0.3438 0.7032
Cl ×8 at 0.5486 0.9085 0.4249
Cl ×8 at 0.1472 0.1757 0.4350
Cl ×8 at 0.4773 0.6562 0.4295
Cl ×8 at 0.1598 0.0898 0.7072
O ×8 at 0.3483 0.8919 0.2350
O ×8 at 0.2719 0.0302 0.0255
O ×8 at 0.1479 0.1177 0.9768
O ×8 at 0.1421 0.3444 0.0269
O ×4 at 0.0000 0.0401 0.7500
Volume 595.4 Å³ per formula unit, formation energy -4297 kJ/mol

### Cs2LiCrC6N6
Space group P2_1/c (No. 14), 32 atoms in the conventional cell
Cell: a = 7.375 Å, b = 7.651 Å, c = 12.884 Å, β = 124.46 °
Cs ×4 at 0.7648 0.9507 0.7500
Li ×2 at 0.0000 0.0000 0.5000
Cr ×2 at 0.5000 0.0000 0.0000
C ×4 at 0.3170 0.7824 0.9779
C ×4 at 0.7425 0.8396 0.0207
C ×4 at 0.6486 0.9945 0.1914
N ×4 at 0.2121 0.6596 0.9644
N ×4 at 0.8765 0.7454 0.0317
N ×4 at 0.2633 0.0116 0.6998
Volume 299.7 Å³ per formula unit, formation energy -368 kJ/mol

### Hf2TcCo
Space group Fm-3m (No. 225), 16 atoms in the conventional cell
Cell: a = 6.394 Å
Hf ×8 at 0.7500 0.2500 0.2500
Co ×4 at 0.0000 0.5000 0.5000
Tc ×4 at 0.0000 0.5000 0.0000
Volume 65.3 Å³ per formula unit, formation energy -201 kJ/mol

### Be2Nd2SiO7
Space group P-42_1m (No. 113), 24 atoms in the conventional cell
Cell: a = 7.428 Å, c = 4.834 Å
Nd ×4 at 0.8388 0.6612 0.9963
Be ×4 at 0.1353 0.6353 0.4638
Si ×2 at 0.5000 0.5000 0.5000
O ×4 at 0.8595 0.3595 0.7902
O ×2 at 0.5000 0.0000 0.6713
O ×8 at 0.0768 0.8357 0.3091
Volume 133.3 Å³ per formula unit, formation energy -4077 kJ/mol

### LiEu4B3N6
Space group Im-3m (No. 229), 28 atoms in the conventional cell
Cell: a = 7.375 Å
Li ×2 at 0.0000 0.0000 0.0000
Eu ×8 at 0.2500 0.2500 0.7500
B ×6 at 0.0000 0.0000 0.5000
N ×12 at 0.0000 0.0000 0.6823
Volume 200.6 Å³ per formula unit, formation energy -1637 kJ/mol

### NdCrS3
Space group Pnma (No. 62), 20 atoms in the conventional cell
Cell: a = 7.654 Å, b = 3.750 Å, c = 12.925 Å
Nd ×4 at 0.5903 0.7500 0.8285
Cr ×4 at 0.8407 0.7500 0.0528
S ×4 at 0.9836 0.7500 0.8905
S ×4 at 0.8403 0.7500 0.4949
S ×4 at 0.8071 0.2500 0.7134
Volume 92.7 Å³ per formula unit, formation energy -820 kJ/mol

### LuNi2
Space group Fd-3m (No. 227), 24 atoms in the conventional cell, origin choice 2
Cell: a = 7.061 Å
Lu ×8 at 0.3750 0.8750 0.3750
Ni ×16 at 0.2500 0.7500 0.0000
Volume 44.0 Å³ per formula unit, formation energy -140 kJ/mol